Polymorphs of Mg6YSnO8 (calculated, machine-learned potential, ±2 kcal/mol)

A) Pm, 201.7 Å³ per formula unit, energy above the lowest 0.0 kcal/mol
   Y: 5 O at 2.11–2.52 Å
   Mg: 5 to 6 O at 2.01–2.42 Å
   Sn: 3 O at 2.19–2.94 Å
   O: 0 to 6 Mg at 2.01–2.42 Å, 0 to 2 Y at 2.11–2.52 Å, 0 to 2 Sn at 2.19–2.94 Å

B) Pm, 215.9 Å³ per formula unit, energy above the lowest 59.8 kcal/mol
   Y: 5 O at 2.19–2.40 Å
   Mg: 3 to 4 O at 1.89–2.24 Å
   Sn: 3 O at 2.02–2.10 Å
   O: 1 to 4 Mg at 1.89–2.24 Å, 0 to 2 Y at 2.19–2.40 Å, 0 to 2 Sn at 2.02–2.10 Å

---

Crystal structure (±0.7 kcal/mol per atom)

### Y2TiSnO7
Space group Imma (No. 74), 44 atoms in the conventional cell
Cell: a = 7.189 Å, b = 7.229 Å, c = 10.203 Å
Y ×4 at 0.0000 0.5000 0.0000; neighbours 8 O at 2.22–2.49 Å
Y ×4 at 0.2500 0.7500 0.2500; neighbours 8 O at 2.20–2.57 Å
Ti ×4 at 0.5000 0.0000 0.0000; neighbours 6 O at 1.95 Å
Sn ×4 at 0.7500 0.2500 0.2500; neighbours 6 O at 2.03 Å
O ×4 at 0.0000 0.2500 0.8737; neighbours 4 Y at 2.20–2.22 Å
O ×16 at 0.7042 0.9643 0.8754; neighbours 1 Ti at 1.96 Å, 1 Sn at 2.04 Å, 2 Y at 2.45–2.49 Å
O ×4 at 0.5000 0.7500 0.0706; neighbours 2 Ti at 1.95 Å, 2 Y at 2.57 Å
O ×4 at 0.0000 0.2500 0.1570; neighbours 2 Sn at 2.03 Å, 2 Y at 2.42 Å
Volume 132.6 Å³ per formula unit, formation energy -845 kcal/mol

---

Polymorphs of YSnO3 (±7 meV/atom)

A) P2_1/c, 70.0 Å³ per formula unit, relative energy 79 meV/atom; a = 5.480 Å, b = 5.724 Å, c = 10.316 Å, β = 120.1 °
   Y: 6 O at 2.23–2.46 Å
   Sn: 6 O at 2.01–2.86 Å
   O: 2 Sn at 2.01–2.86 Å, 2 Y at 2.23–2.46 Å

B) Cm, 81.9 Å³ per formula unit, relative energy 207 meV/atom; a = 10.898 Å, b = 4.217 Å, c = 3.591 Å, β = 96.8 °
   Y: 6 O at 2.24–2.40 Å
   Sn: 5 O at 2.05–2.39 Å
   O: 1 to 2 Sn at 2.05–2.39 Å, 2 Y at 2.24–2.40 Å

C) P1, 70.2 Å³ per formula unit, relative energy 0 meV/atom; a = 6.204 Å, b = 6.272 Å, c = 12.398 Å, α = 91.6 °, β = 90.2 °, γ = 119.1 °
   Y: 7 O at 2.18–2.71 Å
   Sn: 5 O at 1.94–2.78 Å
   O: 1 to 3 Sn at 1.94–2.78 Å, 1 to 3 Y at 2.18–2.71 Å

D) P6_3/mmc, 71.7 Å³ per formula unit, relative energy 98 meV/atom; a = 3.646 Å, c = 12.465 Å
   Y: 8 O at 2.32–3.12 Å
   Sn: 5 O at 2.10–2.14 Å
   O: 1 to 3 Sn at 2.10–2.14 Å, 2 to 3 Y at 2.32–3.12 Å

---

Polymorphs of YSnF7 (±1.4 kcal/mol)

1) P2_1, 132.2 Å³ per formula unit, energy above the lowest 1.7 kcal/mol; a = 5.929 Å, b = 5.657 Å, c = 8.085 Å, β = 102.9 °
   Y: 8 F at 2.15–2.37 Å
   Sn: 6 F at 1.94–1.96 Å
   F: 1 to 2 Y at 2.15–2.37 Å, 0 to 1 Sn at 1.94–1.96 Å
2) P2_1/c, 128.4 Å³ per formula unit, energy above the lowest 0.0 kcal/mol; a = 8.822 Å, b = 5.527 Å, c = 11.893 Å, β = 117.7 °
   Y: 8 F at 2.17–2.34 Å
   Sn: 6 F at 1.95 Å
   F: 0 to 1 Sn at 1.95 Å, 1 to 2 Y at 2.17–2.34 Å

---

Polymorphs of YNi3Sn2 (±0.9 kcal/mol)

a) P-62m, 102.8 Å³ per formula unit, relative energy 0.0 kcal/mol
   Y: 9 Ni at 3.12–3.28 Å, 9 Sn at 3.40–3.48 Å, 2 Y at 4.20 Å
   Y: 12 Ni at 3.02–3.41 Å, 6 Sn at 3.16 Å, 2 Y at 4.20 Å
   Ni: 4 Sn at 2.47–2.56 Å, 3 Ni at 2.67–2.69 Å, 3 Y at 3.02–3.12 Å
   Ni: 4 Sn at 2.55–2.65 Å, 4 Ni at 2.69 Å, 4 Y at 3.28–3.41 Å
   Sn: 6 Ni at 2.51–2.55 Å, 4 Y at 3.16–3.48 Å, 2 Sn at 3.29 Å
   Sn: 6 Ni at 2.47–2.65 Å, 2 Sn at 3.29 Å, 4 Y at 3.40 Å

b) P6/mmm, 103.0 Å³ per formula unit, relative energy 14.9 kcal/mol
   Y: 6 Ni at 2.97 Å, 12 Sn at 3.65 Å, 2 Y at 4.03 Å
   Y: 12 Ni at 3.18–3.38 Å, 6 Sn at 3.19 Å, 2 Y at 4.03 Å
   Ni: 4 Sn at 2.55 Å, 4 Ni at 2.60–2.97 Å, 3 Y at 2.97–3.18 Å
   Ni: 4 Ni at 2.60 Å, 4 Sn at 2.61 Å, 4 Y at 3.38 Å
   Sn: 6 Ni at 2.55–2.61 Å, 3 Sn at 3.04–3.33 Å, 4 Y at 3.19–3.65 Å

---

Polymorphs of Mg6YSn (±1.2 kcal/mol)

a) Amm2, 188.8 Å³ per formula unit, energy above the lowest 1.7 kcal/mol; a = 5.175 Å, b = 6.250 Å, c = 11.675 Å
   Y (0.500, 0.000, 0.176): 2 Sn at 3.13 Å, 10 Mg at 3.21–3.34 Å
   Mg (0.500, 0.251, 0.422): 8 Mg at 3.12–3.22 Å, 2 Sn at 3.25–3.37 Å, 2 Y at 3.28–3.34 Å
   Mg (0.000, 0.753, 0.074): 8 Mg at 3.08–3.44 Å, 2 Sn at 3.22 Å, 2 Y at 3.24 Å
   Mg (0.000, 0.000, 0.338): 10 Mg at 3.13–3.44 Å, 2 Y at 3.21 Å
   Mg (0.000, 0.500, 0.327): 10 Mg at 3.13–3.34 Å, 2 Sn at 3.19 Å
   Sn (0.500, 0.500, 0.166): 2 Y at 3.13 Å, 10 Mg at 3.19–3.37 Å

b) Pm, 188.3 Å³ per formula unit, energy above the lowest 0.0 kcal/mol; a = 6.358 Å, b = 4.875 Å, c = 6.427 Å, β = 109.0 °
   Y (0.865, 0.500, 0.600): 12 Mg at 3.12–4.00 Å, 2 Sn at 3.19 Å
   Mg (0.334, 0.500, 0.194): 2 Sn at 2.96 Å, 8 Mg at 3.01–3.46 Å, 2 Y at 3.53–4.00 Å
   Mg (0.837, 0.500, 0.093): 7 Mg at 3.01–3.46 Å, 2 Y at 3.21–3.23 Å, 2 Sn at 3.31 Å
   Mg (0.380, 0.500, 0.700): 9 Mg at 2.97–3.28 Å, 2 Y at 3.12–3.35 Å
   Mg (0.174, 0.000, 0.900): 8 Mg at 3.05–3.32 Å, 1 Sn at 3.13 Å, 2 Y at 3.32 Å
   Mg (0.661, 0.000, 0.811): 7 Mg at 2.97–3.52 Å, 2 Sn at 3.20–3.26 Å, 2 Y at 3.26 Å
   Mg (0.134, 0.000, 0.401): 9 Mg at 3.13–3.52 Å, 2 Sn at 3.16–3.32 Å, 2 Y at 3.46 Å
   Sn (0.614, 0.000, 0.301): 9 Mg at 2.96–3.32 Å, 2 Y at 3.19 Å

---

Crystal structures (±0.03 eV per atom)

MgY2SnO6
Space group Fm-3m (No. 225), 40 atoms in the conventional cell
Cell: a = 7.775 Å
Y ×8 at 0.2500 0.7500 0.7500; neighbours 12 O at 2.75 Å
Mg ×4 at 0.0000 0.5000 0.5000; neighbours 6 O at 1.92 Å
Sn ×4 at 0.5000 0.0000 0.0000; neighbours 6 O at 1.97 Å
O ×24 at 0.2473 0.0000 0.0000; neighbours 1 Mg at 1.92 Å, 1 Sn at 1.97 Å, 4 Y at 2.75 Å
Volume 117.5 Å³ per formula unit, formation energy -28.25 eV per formula unit
Same arrangement of atoms: Ba2NdTaO6, Sr2TbSbO6, Rb2LiTaBr6, Ba2CrMoO6

---

Mg6YSnO8
Space group Pm (No. 6), 16 atoms in the conventional cell
Cell: a = 5.777 Å, b = 3.403 Å, c = 10.983 Å, β = 90.04 °
Y ×1 at 0.8848 0.0000 0.9963; neighbours 5 O at 2.19–2.40 Å
Mg ×1 at 0.4211 0.5000 0.0158; neighbours 3 O at 1.89–1.94 Å
Mg ×1 at 0.4839 0.5000 0.5011; neighbours 4 O at 1.96–2.24 Å
Mg ×1 at 0.6035 0.0000 0.2587; neighbours 4 O at 2.01–2.18 Å
Mg ×1 at 0.5716 0.0000 0.7184; neighbours 4 O at 2.00–2.01 Å
Mg ×1 at 0.0987 0.5000 0.2579; neighbours 4 O at 1.95–2.01 Å
Mg ×1 at 0.0872 0.5000 0.7748; neighbours 4 O at 1.96–2.03 Å
Sn ×1 at 0.9818 0.0000 0.5072; neighbours 3 O at 2.02–2.10 Å
O ×1 at 0.9611 0.0000 0.1956; neighbours 3 Mg at 2.00–2.18 Å, 1 Y at 2.23 Å
O ×1 at 0.9006 0.0000 0.7777; neighbours 3 Mg at 2.01 Å, 1 Y at 2.40 Å
O ×1 at 0.4285 0.5000 0.3153; neighbours 4 Mg at 2.01–2.07 Å
O ×1 at 0.3947 0.5000 0.7000; neighbours 4 Mg at 1.96–2.24 Å
O ×1 at 0.5282 0.0000 0.0798; neighbours 3 Mg at 1.94–2.01 Å, 1 Y at 2.26 Å
O ×1 at 0.6368 0.0000 0.5384; neighbours 3 Mg at 1.96–2.01 Å, 1 Sn at 2.02 Å
O ×1 at 0.1123 0.5000 0.9596; neighbours 2 Mg at 1.89–2.03 Å, 2 Y at 2.19 Å
O ×1 at 0.9050 0.5000 0.4033; neighbours 1 Mg at 1.95 Å, 2 Sn at 2.10 Å
Volume 215.9 Å³ per formula unit, formation energy -42.19 eV per formula unit

---

Mg6YSnO8
Space group Pm (No. 6), 16 atoms in the conventional cell
Cell: a = 4.112 Å, b = 4.063 Å, c = 12.080 Å, β = 92.10 °
Y ×1 at 0.0316 0.5000 0.9150; neighbours 5 O at 2.11–2.52 Å
Mg ×1 at 0.9890 0.5000 0.5071; neighbours 6 O at 2.03–2.40 Å
Mg ×1 at 0.4894 0.0000 0.5122; neighbours 6 O at 2.02–2.24 Å
Mg ×1 at 0.4705 0.5000 0.3321; neighbours 5 O at 2.03–2.11 Å
Mg ×1 at 0.5102 0.5000 0.7069; neighbours 6 O at 2.01–2.42 Å
Mg ×1 at 0.9707 0.0000 0.3359; neighbours 5 O at 2.03–2.09 Å
Mg ×1 at 0.0073 0.0000 0.6785; neighbours 5 O at 2.04 Å
Sn ×1 at 0.5191 0.0000 0.0848; neighbours 3 O at 2.19–2.94 Å
O ×1 at 0.9705 0.5000 0.3321; neighbours 5 Mg at 2.03–2.11 Å
O ×1 at 0.0101 0.5000 0.7059; neighbours 5 Mg at 2.06–2.40 Å, 1 Y at 2.52 Å
O ×1 at 0.4683 0.0000 0.3266; neighbours 5 Mg at 2.03–2.24 Å, 1 Sn at 2.94 Å
O ×1 at 0.5075 0.0000 0.6798; neighbours 5 Mg at 2.02–2.06 Å
O ×1 at 0.5279 0.5000 0.8734; neighbours 1 Mg at 2.01 Å, 2 Y at 2.11 Å
O ×1 at 0.4890 0.5000 0.5067; neighbours 6 Mg at 2.03–2.42 Å
O ×1 at 0.0499 0.0000 0.9936; neighbours 2 Sn at 2.19–2.48 Å, 2 Y at 2.24 Å
O ×1 at 0.9890 0.0000 0.5092; neighbours 6 Mg at 2.03–2.09 Å
Volume 201.7 Å³ per formula unit, formation energy -44.79 eV per formula unit

---

Polymorphs of SrMg6YO8 (±2 kcal/mol)

1) P4/mmm, 188.0 Å³ per formula unit, relative energy 68.9 kcal/mol
   Sr: 6 O at 2.28–2.36 Å
   Y: 6 O at 2.17–2.28 Å
   Mg: 6 O at 2.21–2.32 Å
   O: 0 to 2 Y at 2.17–2.28 Å, 4 to 6 Mg at 2.21–2.32 Å, 0 to 2 Sr at 2.28–2.36 Å

2) P1, 225.0 Å³ per formula unit, relative energy 0.0 kcal/mol
   Sr: 4 O at 2.43 Å
   Y: 5 O at 2.16–2.33 Å
   Mg: 5 to 6 O at 2.00–2.58 Å
   O: 0 to 6 Mg at 2.00–2.58 Å, 0 to 2 Y at 2.16–2.33 Å, 0 to 2 Sr at 2.43 Å

---

Crystal structure (±0.7 kcal/mol per atom)

### BaSrCu4YO8
Space group Amm2 (No. 38), 30 atoms in the conventional cell
Cell: a = 3.778 Å, b = 3.836 Å, c = 26.829 Å
Ba ×2 at 0.5000 0.0000 0.3649; neighbours 10 O at 2.71–2.96 Å
Sr ×2 at 0.5000 0.5000 0.1331; neighbours 10 O at 2.71–2.90 Å
Y ×2 at 0.5000 0.5000 0.0014; neighbours 8 O at 2.36–2.40 Å
Cu ×2 at 0.0000 0.5000 0.2854; neighbours 4 O at 1.83–1.92 Å
Cu ×2 at 0.0000 0.0000 0.2112; neighbours 4 O at 1.81–1.92 Å
Cu ×2 at 0.0000 0.5000 0.4395; neighbours 5 O at 1.91–2.30 Å
Cu ×2 at 0.0000 0.0000 0.0634; neighbours 5 O at 1.90–2.15 Å
O ×2 at 0.0000 0.5000 0.3537; neighbours 2 Cu at 1.83–2.30 Å, 4 Ba at 2.71 Å
O ×2 at 0.0000 0.0000 0.1436; neighbours 2 Cu at 1.81–2.15 Å, 4 Sr at 2.71 Å
O ×2 at 0.0000 0.0000 0.4487; neighbours 2 Cu at 1.93 Å, 2 Y at 2.36 Å, 2 Ba at 2.94 Å
O ×2 at 0.0000 0.5000 0.0555; neighbours 2 Cu at 1.93 Å, 2 Y at 2.38 Å, 2 Sr at 2.81 Å
O ×2 at 0.5000 0.5000 0.4490; neighbours 2 Cu at 1.91 Å, 2 Y at 2.38 Å, 2 Ba at 2.96 Å
O ×2 at 0.5000 0.0000 0.0548; neighbours 2 Cu at 1.90 Å, 2 Y at 2.40 Å, 2 Sr at 2.84 Å
O ×2 at 0.0000 0.0000 0.2808; neighbours 3 Cu at 1.87–1.92 Å, 2 Ba at 2.94 Å
O ×2 at 0.0000 0.5000 0.2151; neighbours 3 Cu at 1.88–1.92 Å, 2 Sr at 2.90 Å
Volume 194.4 Å³ per formula unit, formation energy -673 kcal/mol

---

Polymorphs of Sr2Cu2YFeO7 (±2 kcal/mol)

A) Pmmm, 161.9 Å³ per formula unit, energy above the lowest 18.0 kcal/mol; a = 3.749 Å, b = 3.813 Å, c = 11.326 Å
   Sr (0.500, 0.500, 0.808): 10 O at 2.70–2.87 Å
   Y (0.500, 0.500, 0.500): 8 O at 2.37–2.38 Å
   Fe (0.000, 0.000, 0.000): 4 O at 1.80–1.91 Å
   Cu (0.000, 0.000, 0.645): 5 O at 1.89–2.22 Å
   O (0.000, 0.500, 0.000): 2 Fe at 1.91 Å, 4 Sr at 2.87 Å
   O (0.000, 0.000, 0.841): 1 Fe at 1.80 Å, 1 Cu at 2.22 Å, 4 Sr at 2.70 Å
   O (0.000, 0.500, 0.628): 2 Cu at 1.92 Å, 2 Y at 2.37 Å, 2 Sr at 2.78 Å
   O (0.500, 0.000, 0.626): 2 Cu at 1.89 Å, 2 Y at 2.38 Å, 2 Sr at 2.81 Å

B) Ima2, 166.7 Å³ per formula unit, energy above the lowest 0.0 kcal/mol; a = 22.797 Å, b = 5.446 Å, c = 5.371 Å
   Sr (0.650, 0.987, 0.013): 9 O at 2.46–3.07 Å
   Y (0.000, 0.000, 0.017): 8 O at 2.36–2.43 Å
   Fe (0.750, 0.432, 0.970): 4 O at 1.85–1.91 Å
   Cu (0.572, 0.000, 0.517): 5 O at 1.92–2.34 Å
   O (0.750, 0.114, 0.117): 2 Fe at 1.91 Å, 2 Sr at 2.46 Å
   O (0.561, 0.752, 0.265): 2 Cu at 1.93 Å, 2 Y at 2.36–2.38 Å, 2 Sr at 2.74 Å
   O (0.565, 0.248, 0.769): 2 Cu at 1.92 Å, 2 Y at 2.40–2.43 Å, 2 Sr at 2.74–2.78 Å
   O (0.675, 0.540, 0.035): 1 Fe at 1.85 Å, 1 Cu at 2.34 Å, 4 Sr at 2.50–3.07 Å